# Relaxed crystal structures (computed, ±1.2 kcal/mol per atom)

### TlLaTi2O6
Space group Fm-3m (No. 225), 40 atoms in the conventional cell
Cell: a = 7.829 Å
La ×4 at 0.0000 0.5000 0.0000
Ti ×8 at 0.2500 0.7500 0.7500
Tl ×4 at 0.0000 0.5000 0.5000
O ×24 at 0.0000 0.2500 0.2500
Volume 120.0 Å³ per formula unit, formation energy -689 kcal/mol
Same arrangement of atoms: KLaSn2O6, KNaMg2F6, NaCeNb2O6, BaLaFe2O6

### Y2Ni2In
Space group P4/mbm (No. 127), 10 atoms in the conventional cell
Cell: a = 7.345 Å, c = 3.660 Å
Y ×4 at 0.1768 0.6768 0.5000
In ×2 at 0.5000 0.5000 0.0000
Ni ×4 at 0.6192 0.1192 0.0000
Volume 98.7 Å³ per formula unit, formation energy -63 kcal/mol
Same arrangement of atoms: Dy2Au2In, Dy2Pd2Cd, Y2Au2Sn, MgSm2Ni2

### Ca5V3O13
Space group P6_3/m (No. 176), 42 atoms in the conventional cell
Cell: a = 9.767 Å, c = 6.940 Å
Ca ×4 at 0.3333 0.6667 0.4987
Ca ×6 at 0.9941 0.2445 0.2500
V ×6 at 0.6299 0.0296 0.2500
O ×12 at 0.7529 0.0903 0.0563
O ×6 at 0.3240 0.4937 0.2500
O ×6 at 0.5301 0.1343 0.2500
O ×2 at 0.0000 0.0000 0.2500
Volume 286.6 Å³ per formula unit, formation energy -1434 kcal/mol
Same arrangement of atoms: Pr5Ge3O13, Ca5P3O13, La5Si3O13, Sr5As3O13

* * *

# LaTTl2 in Fm-3m (No. 225): T = Pr, Nd, Gd, Dy, Ho, Er and Yb (±5 kJ/mol per atom)

| compound | a (Å) | T–Tl distance (Å) | formation energy (kJ/mol) |
| --- | --- | --- | --- |
| LaPrTl2 | 7.782 | 3.37 | -218 |
| LaNdTl2 | 7.764 | 3.36 | -218 |
| LaGdTl2 | 7.708 | 3.34 | -208 |
| LaDyTl2 | 7.678 | 3.32 | -207 |
| LaHoTl2 | 7.667 | 3.32 | -205 |
| LaErTl2 | 7.656 | 3.32 | -201 |
| LaYbTl2 | 7.750 | 3.36 | -213 |

* * *

# Relaxed crystal structures

LiLaTl2
Space group Fm-3m (No. 225), 16 atoms in the conventional cell
Cell: a = 7.466 Å
Li ×4 at 0.0000 0.0000 0.0000
La ×4 at 0.0000 0.0000 0.5000
Tl ×8 at 0.7500 0.7500 0.7500
Volume 104.0 Å³ per formula unit, formation energy -169 kJ/mol
Same arrangement of atoms: CaNdAu2, PaPdTe2, CaEuZn2, SmGdAg2

Li2LaTl
Space group Fm-3m (No. 225), 16 atoms in the conventional cell
Cell: a = 7.020 Å
Li ×8 at 0.7500 0.2500 0.7500
La ×4 at 0.5000 0.5000 0.5000
Tl ×4 at 0.0000 0.0000 0.0000
Volume 86.5 Å³ per formula unit, formation energy -132 kJ/mol
Same arrangement of atoms: Li2YbSi, UNi2Sn

* * *

# Crystal structures of MgLaTl (±1.9 kJ/mol)

A) P-62m, 83.3 Å³ per formula unit, energy above the lowest 0.0 kJ/mol
   La: 5 Tl at 3.29–3.33 Å, 6 Mg at 3.53–3.72 Å, 6 La at 4.03–4.77 Å
   Mg: 4 Tl at 3.00–3.05 Å, 2 Mg at 3.28 Å, 6 La at 3.53–3.72 Å
   Tl: 3 Mg at 3.00 Å, 6 La at 3.33 Å
   Tl: 6 Mg at 3.05 Å, 3 La at 3.29 Å

B) F-43m, 87.4 Å³ per formula unit, energy above the lowest 100.0 kJ/mol
   La: 4 Mg at 3.05 Å, 6 Tl at 3.52 Å, 12 La at 4.98 Å
   Mg: 4 La at 3.05 Å, 4 Tl at 3.05 Å
   Tl: 4 Mg at 3.05 Å, 6 La at 3.52 Å

* * *

# Crystal structures of LiTl3 (±0.6 kcal/mol)

A) I4/mmm, 97.6 Å³ per formula unit, relative energy 0.3 kcal/mol
   Li: 12 Tl at 3.22–3.28 Å
   Tl: 8 Tl at 3.22–3.28 Å, 4 Li at 3.28 Å
   Tl: 4 Li at 3.22 Å, 8 Tl at 3.28 Å
B) Pm-3m, 97.7 Å³ per formula unit, relative energy 0.0 kcal/mol
   Li: 12 Tl at 3.26 Å
   Tl: 8 Tl at 3.26 Å, 4 Li at 3.26 Å

* * *

# Relaxed crystal structure (±0.05 eV per atom)

Li5Tl2
Space group R-3m (No. 166), 21 atoms in the conventional cell
Cell: a = 4.628 Å, c = 20.068 Å
Li ×3; neighbours 8 Li at 2.83–2.91 Å, 6 Tl at 3.25 Å
Li ×6; neighbours 5 Li at 2.81–2.91 Å, 6 Tl at 2.88–3.30 Å
Li ×6; neighbours 4 Tl at 2.76–2.83 Å, 4 Li at 2.83–2.85 Å
Tl ×6; neighbours 13 Li at 2.76–3.30 Å, 1 Tl at 3.00 Å
Volume 124.1 Å³ per formula unit, formation energy -1.94 eV per formula unit
Same arrangement of atoms: Li5Sn2

* * *

# LiE2Tl in Fm-3m (No. 225): E = Eu, Gd, Dy and Er

compound  a (Å)  E–Li distance (Å)  energy of formation (eV per formula unit)
LiEu2Tl   7.965  3.45               -1.22
LiGd2Tl   7.483  3.24               -1.16
LiDy2Tl   7.399  3.20               -1.13
LiEr2Tl   7.346  3.18               -1.07

* * *

# MgZ2Tl in Fm-3m (No. 225): Z = Pm, Sm, Dy and Er (±0.05 eV/atom)

compound  a (Å)  volume per formula unit (Å³)  shortest distance from Z (Å)  energy of formation (eV/atom)
MgPm2Tl   7.623  110.8                         3.30                          −0.358
MgSm2Tl   7.612  110.3                         3.30                          −0.355
MgDy2Tl   7.469  104.2                         3.23                          −0.332
MgEr2Tl   7.423  102.2                         3.21                          −0.307

* * *

# Crystal structures of Mg3Tl (±0.6 kcal/mol)

1) I4/mmm, 89.8 Å³ per formula unit, energy above the lowest 1.7 kcal/mol; a = 4.470 Å, c = 8.988 Å
   Mg (0.000, 0.000, 0.500): 4 Tl at 3.16 Å, 8 Mg at 3.17 Å
   Mg (0.000, 0.500, 0.250): 8 Mg at 3.16 Å, 4 Tl at 3.17 Å
   Tl (0.500, 0.500, 0.500): 12 Mg at 3.16 Å
2) Pm-3m, 88.4 Å³ per formula unit, energy above the lowest 0.0 kcal/mol; a = 4.455 Å
   Mg (0.500, 0.500, 0.000): 8 Mg at 3.15 Å, 4 Tl at 3.15 Å
   Tl (0.000, 0.000, 0.000): 12 Mg at 3.15 Å
3) P6_3/mmc, 88.5 Å³ per formula unit, energy above the lowest 0.1 kcal/mol; a = 6.307 Å, c = 5.137 Å
   Mg (0.166, 0.332, 0.250): 8 Mg at 3.14–3.16 Å, 4 Tl at 3.15 Å
   Tl (0.667, 0.333, 0.250): 12 Mg at 3.15 Å

* * *

# MgXTl2 in Fm-3m (No. 225): X = Pr, Nd, Eu, Tb and Yb (±1.2 kcal/mol per atom)

compound  a (Å)  volume per formula unit (Å³)  formation energy (kcal/mol)
MgPrTl2   7.443  103.1                         -36
MgNdTl2   7.421  102.2                         -36
MgEuTl2   7.503  105.6                         -37
MgTbTl2   7.341  98.9                          -31
MgYbTl2   7.361  99.7                          -34